Reactions of Al2O3 with oxides of group 13 (computed, from a machine-learned potential, ±0.08 eV)

element	reaction	energy per formula unit of product (eV)	change in volume (%)
B	B2O3 + Al2O3 ⟶ 2 AlBO3	-0.16	-0.6
Ga	Ga2O3 + Al2O3 ⟶ 2 AlGaO3	0.16	1.0
In	In2O3 + Al2O3 ⟶ 2 AlInO3	0.18	0.8
Tl	Tl2O3 + Al2O3 ⟶ 2 TlAlO3	0.23	-11.4